## Relaxed crystal structure (computed, ±0.7 kcal/mol per atom)

### NaTiS2
Space group P-3m1 (No. 164), 4 atoms in the conventional cell
Cell: a = 3.508 Å, c = 6.745 Å
Na ×1 at 0.0000 0.0000 0.5000; neighbours 6 S at 2.80 Å
Ti ×1 at 0.0000 0.0000 0.0000; neighbours 6 S at 2.48 Å
S ×2 at 0.3333 0.6667 0.7875; neighbours 3 Ti at 2.48 Å, 3 Na at 2.80 Å
Volume 71.9 Å³ per formula unit, formation energy -142 kcal/mol

---

## Relaxed crystal structures (±3 kJ/mol per atom)

### NaTiS2
Space group R3m (No. 160), 12 atoms in the conventional cell
Cell: a = 3.511 Å, c = 20.285 Å
Na ×3 at 0.0000 0.0000 0.8338
Ti ×3 at 0.3333 0.6667 0.6688
S ×3 at 0.6667 0.3333 0.7391
S ×3 at 0.6667 0.3333 0.9316
Volume 72.2 Å³ per formula unit, formation energy -592 kJ/mol

### NaTiS2
Space group R-3m (No. 166), 12 atoms in the conventional cell
Cell: a = 3.534 Å, c = 19.834 Å
Na ×3 at 0.3333 0.6667 0.1667
Ti ×3 at 0.6667 0.3333 0.3333
S ×6 at 0.6667 0.3333 0.0714
Volume 71.5 Å³ per formula unit, formation energy -600 kJ/mol

### NaVS2
Space group R-3m (No. 166), 12 atoms in the conventional cell
Cell: a = 3.560 Å, c = 19.454 Å
Na ×3 at 0.6667 0.3333 0.8333
V ×3 at 0.0000 0.0000 0.0000
S ×6 at 0.0000 0.0000 0.7358
Volume 71.2 Å³ per formula unit, formation energy -480 kJ/mol

### NaVS2
Space group P-3m1 (No. 164), 4 atoms in the conventional cell
Cell: a = 3.529 Å, c = 6.627 Å
Na ×1 at 0.0000 0.0000 0.5000
V ×1 at 0.0000 0.0000 0.0000
S ×2 at 0.6667 0.3333 0.7937
Volume 71.5 Å³ per formula unit, formation energy -476 kJ/mol